# Crystal structures (calculated, from a machine-learned potential, ±1.2 kcal/mol per atom)

### TlMo2P3O13
Space group P2_1 (No. 4), 76 atoms in the conventional cell
Cell: a = 6.383 Å, b = 18.912 Å, c = 9.713 Å, β = 106.85 °
Tl ×2 at 0.2663 0.0921 0.9893
Tl ×2 at 0.7046 0.4215 0.6320
Mo ×2 at 0.6375 0.9241 0.0730
Mo ×2 at 0.0613 0.4630 0.3736
Mo ×2 at 0.8653 0.2494 0.9441
Mo ×2 at 0.5631 0.2162 0.3921
P ×2 at 0.0211 0.1792 0.3037
P ×2 at 0.7617 0.0538 0.3124
P ×2 at 0.9071 0.4135 0.0289
P ×2 at 0.7425 0.1239 0.7017
P ×2 at 0.5160 0.4993 0.2863
P ×2 at 0.4077 0.2636 0.0405
O ×2 at 0.6790 0.4343 0.9328
O ×2 at 0.7921 0.2973 0.7931
O ×2 at 0.4530 0.2229 0.1809
O ×2 at 0.8355 0.9927 0.4165
O ×2 at 0.2587 0.1880 0.3898
O ×2 at 0.0532 0.3773 0.4084
O ×2 at 0.9733 0.1946 0.1455
O ×2 at 0.6000 0.1032 0.3465
O ×2 at 0.5624 0.3015 0.4344
O ×2 at 0.8739 0.2167 0.3773
O ×2 at 0.9003 0.0733 0.6657
O ×2 at 0.8202 0.7422 0.0531
O ×2 at 0.7540 0.4889 0.3732
O ×2 at 0.4655 0.4839 0.1288
O ×2 at 0.9609 0.4616 0.1602
O ×2 at 0.6723 0.0230 0.1612
O ×2 at 0.9436 0.9326 0.0636
O ×2 at 0.6702 0.1841 0.5987
O ×2 at 0.5237 0.0817 0.6984
O ×2 at 0.9796 0.0956 0.3157
O ×2 at 0.4264 0.3431 0.0681
O ×2 at 0.8348 0.1513 0.8551
O ×2 at 0.6979 0.8760 0.2227
O ×2 at 0.3778 0.4602 0.3661
O ×2 at 0.5641 0.2370 0.9595
O ×2 at 0.9228 0.3363 0.0738
Volume 280.6 Å³ per formula unit, formation energy -965 kcal/mol

### NaN3
Space group C2/m (No. 12), 8 atoms in the conventional cell
Cell: a = 6.098 Å, b = 3.639 Å, c = 5.169 Å, β = 105.38 °
Na ×2 at 0.5000 0.5000 0.5000
N ×4 at 0.1070 0.5000 0.2256
N ×2 at 0.0000 0.5000 0.0000
Volume 55.3 Å³ per formula unit, formation energy 2 kcal/mol

### BiBOF4
Space group Aem2 (No. 39), 28 atoms in the conventional cell
Cell: a = 9.166 Å, b = 5.873 Å, c = 6.142 Å
Bi ×4 at 0.1247 0.2500 0.7415
B ×4 at 0.3397 0.7500 0.7357
O ×4 at 0.0000 0.0000 0.0679
F ×8 at 0.3198 0.0562 0.1094
F ×4 at 0.4616 0.2500 0.3529
F ×4 at 0.2066 0.2500 0.3756
Volume 82.7 Å³ per formula unit, formation energy -406 kcal/mol

### PrIO
Space group P4/nmm (No. 129), 6 atoms in the conventional cell, origin choice 2
Cell: a = 4.054 Å, c = 9.088 Å
Pr ×2 at 0.7500 0.7500 0.8717
I ×2 at 0.2500 0.2500 0.6687
O ×2 at 0.7500 0.2500 0.0000
Volume 74.7 Å³ per formula unit, formation energy -209 kcal/mol
Same arrangement of atoms: UTeN, TmBrO, LaIO

### Fe2O3F
Space group Amm2 (No. 38), 60 atoms in the conventional cell
Cell: a = 14.378 Å, b = 6.349 Å, c = 6.763 Å
Fe ×4 at 0.1999 0.0000 0.9987
Fe ×2 at 0.0000 0.0000 0.0187
Fe ×4 at 0.6001 0.0000 0.9821
Fe ×4 at 0.1002 0.0000 0.4711
Fe ×4 at 0.7003 0.0000 0.5278
Fe ×2 at 0.5000 0.0000 0.5220
O ×4 at 0.7024 0.0000 0.8110
O ×2 at 0.5000 0.0000 0.8071
O ×8 at 0.1999 0.1884 0.4994
O ×4 at 0.0000 0.1882 0.4897
O ×8 at 0.6001 0.1881 0.5066
O ×4 at 0.1025 0.0000 0.1876
F ×4 at 0.0978 0.0000 0.8007
F ×4 at 0.6980 0.0000 0.1976
F ×2 at 0.5000 0.0000 0.1955
Volume 61.7 Å³ per formula unit, formation energy -229 kcal/mol

### MgGe3
Space group I4/mmm (No. 139), 8 atoms in the conventional cell
Cell: a = 4.111 Å, c = 8.820 Å
Mg ×2 at 0.5000 0.5000 0.5000
Ge ×2 at 0.5000 0.5000 0.0000
Ge ×4 at 0.5000 0.0000 0.7500
Volume 74.5 Å³ per formula unit, formation energy 16 kcal/mol
Same arrangement of atoms: Ac3I

# TlMo2Cl7O2 polymorphs (±8 kJ/mol)

a) Pmmn, 287.9 Å³ per formula unit, relative energy 3.2 kJ/mol
   Tl: 6 Cl at 3.27–3.46 Å
   Mo: 1 O at 1.65 Å, 5 Cl at 2.31–2.66 Å
   Cl: 1 to 2 Mo at 2.31–2.66 Å, 0 to 2 Tl at 3.27–3.46 Å
   O: 1 Mo at 1.65 Å
b) P-1, 280.3 Å³ per formula unit, relative energy 0.0 kJ/mol
   Tl: 10 Cl at 3.17–3.57 Å
   Mo: 1 O at 1.65 Å, 5 Cl at 2.30–2.82 Å
   Cl: 1 to 2 Mo at 2.30–2.82 Å, 0 to 3 Tl at 3.17–3.57 Å
   O: 1 Mo at 1.65 Å

# TlMgAlMo2O8 polymorphs (±2 kcal/mol)

1) P1, 162.8 Å³ per formula unit, relative energy 0.0 kcal/mol; a = 4.926 Å, b = 5.054 Å, c = 6.762 Å, α = 86.8 °, β = 78.0 °, γ = 81.6 °
   Mg: 5 O at 1.97–2.32 Å
   Al: 6 O at 1.83–1.99 Å
   Tl: 6 O at 2.42–3.02 Å
   Mo: 6 O at 1.73–2.25 Å, 1 Mo at 2.61 Å
   O: 0 to 1 Al at 1.83–1.99 Å, 1 to 2 Mo at 1.73–2.25 Å, 0 to 2 Tl at 2.42–3.02 Å, 0 to 1 Mg at 1.97–2.32 Å

2) P1, 175.0 Å³ per formula unit, relative energy 31.0 kcal/mol; a = 5.196 Å, b = 5.654 Å, c = 6.547 Å, α = 81.1 °, β = 72.8 °, γ = 72.8 °
   Mg: 5 O at 2.00–2.17 Å
   Al: 4 O at 1.75–1.79 Å
   Tl: 8 O at 2.57–3.11 Å
   Mo: 5 O at 1.74–2.12 Å
   O: 0 to 1 Al at 1.75–1.79 Å, 1 to 2 Mo at 1.74–2.12 Å, 0 to 1 Mg at 2.00–2.17 Å, 1 Tl at 2.57–3.11 Å

# Tl4MgMo2O8 polymorphs (±7 meV/atom)

A) C2, 284.2 Å³ per formula unit, energy above the lowest 96 meV/atom; a = 10.886 Å, b = 6.636 Å, c = 7.871 Å, β = 91.6 °
   Mg: 4 O at 1.98 Å
   Tl: 4 to 6 O at 2.45–3.00 Å
   Mo: 4 O at 1.77–1.91 Å
   O: 1 Mo at 1.77–1.91 Å, 0 to 1 Mg at 1.98 Å, 2 to 3 Tl at 2.45–3.00 Å
B) P1, 245.9 Å³ per formula unit, energy above the lowest 0 meV/atom; a = 5.762 Å, b = 6.083 Å, c = 8.138 Å, α = 88.9 °, β = 76.0 °, γ = 63.3 °
   Mg: 5 O at 2.00–2.12 Å
   Tl: 5 to 6 O at 2.42–3.13 Å
   Mo: 4 to 5 O at 1.75–2.13 Å, 1 Mo at 2.85 Å
   O: 1 to 2 Mo at 1.75–2.13 Å, 2 to 4 Tl at 2.42–3.13 Å, 0 to 1 Mg at 2.00–2.12 Å
C) P1, 291.9 Å³ per formula unit, energy above the lowest 93 meV/atom; a = 5.979 Å, b = 6.084 Å, c = 9.165 Å, α = 85.7 °, β = 87.3 °, γ = 61.4 °
   Mg: 3 O at 1.88–1.92 Å
   Tl: 3 to 4 O at 2.40–3.04 Å
   Mo: 4 O at 1.76–1.88 Å
   O: 1 Mo at 1.76–1.88 Å, 0 to 1 Mg at 1.88–1.92 Å, 1 to 3 Tl at 2.40–3.04 Å

# TlNO3 polymorphs (±3 kJ/mol)

A) P3_1, 73.7 Å³ per formula unit, energy above the lowest 0.8 kJ/mol; a = 10.274 Å, c = 7.255 Å
   Tl: 7 to 8 O at 2.84–3.12 Å
   N: 3 O at 1.24–1.27 Å
   O: 1 N at 1.24–1.27 Å, 1 to 4 Tl at 2.84–3.12 Å

B) Pnma, 77.9 Å³ per formula unit, energy above the lowest 107.1 kJ/mol; a = 11.881 Å, b = 7.710 Å, c = 6.803 Å
   Tl: 6 O at 2.75–3.13 Å
   N: 2 to 3 O at 1.21–1.33 Å
   O: 0 to 1 N at 1.21–1.33 Å, 0 to 4 Tl at 2.75–3.13 Å, 0 to 1 O at 1.42 Å

C) Pnma, 73.7 Å³ per formula unit, energy above the lowest 0.0 kJ/mol; a = 12.135 Å, b = 7.872 Å, c = 6.169 Å
   Tl: 8 O at 2.88–3.04 Å
   N: 3 O at 1.24–1.27 Å
   O: 1 N at 1.24–1.27 Å, 2 to 4 Tl at 2.88–3.04 Å

# NaTl polymorphs (±0.3 kcal/mol)

A) Fd-3m, 50.4 Å³ per formula unit, energy above the lowest 0.0 kcal/mol; a = 7.386 Å; origin choice 2
   Na (0.125, 0.625, 0.125): 4 Na at 3.20 Å, 10 Tl at 3.20–3.69 Å
   Tl (0.125, 0.125, 0.125): 4 Tl at 3.20 Å, 10 Na at 3.20–3.69 Å
B) Cmce, 56.7 Å³ per formula unit, energy above the lowest 1.7 kcal/mol; a = 13.444 Å, b = 13.623 Å, c = 7.436 Å
   Na (0.750, 0.793, 0.750): 4 Tl at 3.16–3.34 Å, 8 Na at 3.55–4.13 Å
   Na (0.170, 0.000, 0.500): 6 Tl at 3.16–3.38 Å, 4 Na at 3.55–3.68 Å
   Na (0.500, 0.292, 0.428): 6 Tl at 3.22–3.35 Å, 8 Na at 3.68–4.13 Å
   Tl (0.370, 0.111, 0.601): 4 Tl at 3.09–3.48 Å, 6 Na at 3.16–3.38 Å
   Tl (0.500, 0.938, 0.730): 4 Tl at 3.09 Å, 4 Na at 3.16–3.35 Å
C) Cmcm, 56.4 Å³ per formula unit, energy above the lowest 2.4 kcal/mol; a = 9.425 Å, b = 7.849 Å, c = 6.103 Å
   Na (0.314, 0.330, 0.250): 8 Tl at 3.11–3.59 Å, 7 Na at 3.50–4.11 Å
   Tl (0.500, 0.000, 0.500): 4 Tl at 3.05–3.09 Å, 8 Na at 3.48–3.59 Å
   Tl (0.500, 0.657, 0.250): 2 Tl at 3.09 Å, 8 Na at 3.11–3.52 Å
D) P-3m1, 55.1 Å³ per formula unit, energy above the lowest 1.5 kcal/mol; a = 5.058 Å, c = 9.940 Å
   Na (0.333, 0.667, 0.405): 7 Tl at 3.23–3.66 Å, 4 Na at 3.38–3.48 Å
   Na (0.667, 0.333, 0.935): 10 Tl at 3.15–3.82 Å, 4 Na at 3.20–3.38 Å
   Tl (0.000, 0.000, 0.183): 3 Tl at 3.04 Å, 9 Na at 3.15–3.82 Å
   Tl (0.333, 0.667, 0.733): 3 Tl at 3.04 Å, 8 Na at 3.23–3.54 Å